# Relaxed crystal structures (computed, machine-learned potential, ±0.7 kcal/mol per atom)

LiCrP2O7
Space group P2_1/c (No. 14), 44 atoms in the conventional cell
Cell: a = 6.844 Å, b = 8.124 Å, c = 8.863 Å, β = 114.66 °
Li ×4 at 0.2594 0.0453 0.1281; neighbours 4 O at 1.88–2.11 Å
Cr ×4 at 0.7637 0.5793 0.8862; neighbours 6 O at 1.94–2.05 Å
P ×4 at 0.0523 0.7723 0.7402; neighbours 4 O at 1.47–1.59 Å
P ×4 at 0.5360 0.2343 0.9656; neighbours 4 O at 1.50–1.58 Å
O ×4 at 0.1172 0.2629 0.6906; neighbours 1 P at 1.52 Å, 1 Cr at 1.95 Å, 1 Li at 2.03 Å
O ×4 at 0.4081 0.8966 0.5871; neighbours 1 P at 1.50 Å, 1 Cr at 1.97 Å
O ×4 at 0.6300 0.7519 0.9621; neighbours 1 P at 1.52 Å, 1 Cr at 1.94 Å, 1 Li at 2.11 Å
O ×4 at 0.5229 0.5981 0.6636; neighbours 1 P at 1.52 Å, 1 Cr at 1.98 Å, 1 Li at 2.06 Å
O ×4 at 0.7433 0.3428 0.6080; neighbours 2 P at 1.58 Å
O ×4 at 0.9038 0.1196 0.8295; neighbours 1 P at 1.47 Å, 1 Li at 1.88 Å
O ×4 at 0.9936 0.4207 0.8816; neighbours 1 P at 1.56 Å, 2 Cr at 2.04 Å
Volume 112.0 Å³ per formula unit, formation energy -642 kcal/mol

---

LiCrP2O7
Space group P2_1/c (No. 14), 44 atoms in the conventional cell
Cell: a = 6.633 Å, b = 7.947 Å, c = 9.197 Å, β = 107.14 °
Li ×4 at 0.2163 0.8892 0.0488; neighbours 4 O at 1.98–2.34 Å
Cr ×4 at 0.7194 0.7732 0.5049; neighbours 6 O at 1.90–2.03 Å
P ×4 at 0.5377 0.0866 0.2965; neighbours 4 O at 1.50–1.61 Å
P ×4 at 0.9487 0.9642 0.2917; neighbours 4 O at 1.49–1.61 Å
O ×4 at 0.3967 0.4139 0.6328; neighbours 1 P at 1.52 Å, 1 Cr at 1.96 Å, 1 Li at 1.98 Å
O ×4 at 0.9292 0.6796 0.8950; neighbours 1 P at 1.52 Å, 1 Cr at 1.98 Å
O ×4 at 0.8461 0.9440 0.6534; neighbours 1 P at 1.49 Å, 1 Cr at 1.93 Å
O ×4 at 0.9113 0.5901 0.6257; neighbours 1 P at 1.53 Å, 1 Cr at 2.03 Å, 2 Li at 2.25–2.34 Å
O ×4 at 0.2246 0.6074 0.2110; neighbours 2 P at 1.61 Å
O ×4 at 0.5092 0.2376 0.3906; neighbours 1 P at 1.52 Å, 1 Cr at 2.02 Å, 1 Li at 2.12 Å
O ×4 at 0.5274 0.9188 0.3677; neighbours 1 P at 1.50 Å, 1 Cr at 1.90 Å
Volume 115.8 Å³ per formula unit, formation energy -644 kcal/mol

---

Li3Cr4P9O32
Space group P2_1 (No. 4), 96 atoms in the conventional cell
Cell: a = 6.092 Å, b = 13.973 Å, c = 13.952 Å, β = 90.96 °
Li ×2 at 0.0602 0.4964 0.7481; neighbours 4 O at 2.01–2.11 Å
Li ×2 at 0.4386 0.9977 0.2524; neighbours 4 O at 1.99–2.18 Å
Li ×2 at 0.2346 0.4332 0.2632; neighbours 4 O at 2.14–2.22 Å
Cr ×2 at 0.8780 0.6742 0.3919; neighbours 6 O at 1.84–1.92 Å
Cr ×2 at 0.8880 0.3289 0.1209; neighbours 6 O at 1.83–1.93 Å
Cr ×2 at 0.6068 0.3677 0.4211; neighbours 6 O at 1.84–1.93 Å
Cr ×2 at 0.6311 0.6408 0.0773; neighbours 6 O at 1.84–1.91 Å
P ×2 at 0.1612 0.0260 0.4486; neighbours 4 O at 1.48–1.60 Å
P ×2 at 0.3901 0.7322 0.3837; neighbours 4 O at 1.50–1.58 Å
P ×2 at 0.3483 0.3000 0.7714; neighbours 4 O at 1.48–1.61 Å
P ×2 at 0.8987 0.8725 0.5232; neighbours 4 O at 1.48–1.57 Å
P ×2 at 0.8843 0.1347 0.9824; neighbours 4 O at 1.49–1.58 Å
P ×2 at 0.6655 0.1983 0.2806; neighbours 4 O at 1.48–1.60 Å
P ×2 at 0.8515 0.4754 0.9530; neighbours 4 O at 1.48–1.60 Å
P ×2 at 0.7491 0.5035 0.2537; neighbours 4 O at 1.52–1.55 Å
P ×2 at 0.3952 0.2708 0.1234; neighbours 4 O at 1.48–1.58 Å
O ×2 at 0.1777 0.6764 0.3769; neighbours 1 P at 1.51 Å, 1 Cr at 1.84 Å
O ×2 at 0.3306 0.6248 0.0722; neighbours 1 P at 1.51 Å, 1 Cr at 1.84 Å
O ×2 at 0.5731 0.6600 0.3995; neighbours 1 P at 1.52 Å, 1 Cr at 1.87 Å
O ×2 at 0.4474 0.2093 0.2157; neighbours 2 P at 1.58–1.60 Å
O ×2 at 0.8110 0.4688 0.8481; neighbours 1 P at 1.48 Å, 2 Li at 2.09–2.11 Å
O ×2 at 0.1096 0.1278 0.4837; neighbours 1 P at 1.54 Å, 1 Cr at 1.85 Å
O ×2 at 0.4169 0.9334 0.7004; neighbours 1 P at 1.55 Å, 1 Cr at 1.93 Å, 1 Li at 2.17 Å
O ×2 at 0.9122 0.4471 0.1913; neighbours 1 P at 1.55 Å, 1 Cr at 1.93 Å, 1 Li at 2.20 Å
O ×2 at 0.1580 0.7599 0.7638; neighbours 1 P at 1.52 Å, 1 Cr at 1.90 Å
O ×2 at 0.6124 0.3147 0.5479; neighbours 1 P at 1.50 Å, 1 Cr at 1.92 Å
O ×2 at 0.8048 0.8307 0.8501; neighbours 1 P at 1.53 Å, 1 Cr at 1.91 Å, 1 Li at 2.14 Å
O ×2 at 0.4092 0.7439 0.6239; neighbours 1 P at 1.55 Å, 1 Cr at 1.84 Å
O ×2 at 0.8946 0.5521 0.3298; neighbours 1 P at 1.53 Å, 1 Cr at 1.92 Å
O ×2 at 0.6745 0.5233 0.0110; neighbours 1 P at 1.52 Å, 1 Cr at 1.90 Å
O ×2 at 0.4248 0.7770 0.2809; neighbours 2 P at 1.58–1.61 Å
O ×2 at 0.3130 0.4051 0.7676; neighbours 1 P at 1.48 Å, 2 Li at 2.01 Å
O ×2 at 0.3910 0.2630 0.8739; neighbours 1 P at 1.54 Å, 1 Cr at 1.84 Å
O ×2 at 0.0875 0.8776 1.0000; neighbours 1 P at 1.56 Å, 1 Cr at 1.83 Å
O ×2 at 0.7094 0.0944 0.2873; neighbours 1 P at 1.48 Å, 2 Li at 2.03–2.18 Å
O ×2 at 0.9368 0.9707 0.4709; neighbours 2 P at 1.57–1.60 Å
O ×2 at 0.8298 0.7387 0.2753; neighbours 1 P at 1.52 Å, 1 Cr at 1.88 Å
O ×2 at 0.3003 0.3875 0.4132; neighbours 1 P at 1.53 Å, 1 Cr at 1.89 Å, 1 Li at 2.22 Å
O ×2 at 0.0889 0.8566 0.5928; neighbours 1 P at 1.51 Å, 1 Cr at 1.87 Å
O ×2 at 0.8032 0.5202 0.6561; neighbours 1 P at 1.48 Å, 2 Li at 1.99–2.04 Å
O ×2 at 0.9367 0.6490 0.0910; neighbours 1 P at 1.52 Å, 1 Cr at 1.87 Å
O ×2 at 0.3527 0.2006 0.0457; neighbours 1 P at 1.48 Å, 1 Cr at 1.91 Å
O ×2 at 0.5820 0.3410 0.1093; neighbours 1 P at 1.52 Å, 1 Cr at 1.88 Å
O ×2 at 0.8674 0.7999 0.4465; neighbours 1 P at 1.48 Å, 1 Cr at 1.92 Å
O ×2 at 0.6111 0.5744 0.1961; neighbours 1 P at 1.52 Å, 1 Cr at 1.91 Å
O ×2 at 0.8812 0.2044 0.0636; neighbours 1 P at 1.49 Å, 1 Cr at 1.91 Å
O ×2 at 0.3410 0.9823 0.5120; neighbours 1 P at 1.52 Å, 1 Cr at 1.88 Å
O ×2 at 0.9244 0.0334 0.0303; neighbours 2 P at 1.58–1.60 Å
Volume 593.7 Å³ per formula unit, formation energy -2591 kcal/mol


# Relaxed crystal structures (±0.03 eV per atom)

### LiCr4P3O12
Space group Cc (No. 9), 80 atoms in the conventional cell
Cell: a = 9.237 Å, b = 9.428 Å, c = 10.796 Å, β = 114.70 °
Li ×4 at 0.3854 0.8761 0.5016; neighbours 4 O at 2.12–2.30 Å
Cr ×4 at 0.2435 0.1477 0.2539; neighbours 6 O at 2.01–2.40 Å
Cr ×4 at 0.6608 0.1138 0.5459; neighbours 6 O at 2.05–2.40 Å
Cr ×4 at 0.2608 0.3678 0.7495; neighbours 6 O at 2.01–2.41 Å
Cr ×4 at 0.0954 0.1031 0.4562; neighbours 5 O at 2.01–2.38 Å
P ×4 at 0.3733 0.6389 0.0012; neighbours 4 O at 1.52–1.55 Å
P ×4 at 0.5451 0.3409 0.2426; neighbours 4 O at 1.54 Å
P ×4 at 0.4557 0.9397 0.2555; neighbours 4 O at 1.52–1.57 Å
O ×4 at 0.0318 0.2159 0.0727; neighbours 1 P at 1.52 Å, 2 Cr at 2.09–2.21 Å
O ×4 at 0.3703 0.3069 0.2129; neighbours 1 P at 1.54 Å, 2 Cr at 2.06–2.15 Å
O ×4 at 0.0966 0.9957 0.2865; neighbours 1 P at 1.55 Å, 2 Cr at 2.10 Å
O ×4 at 0.5968 0.0285 0.7215; neighbours 1 P at 1.52 Å, 2 Cr at 2.07–2.35 Å
O ×4 at 0.3097 0.0110 0.1371; neighbours 1 P at 1.57 Å, 2 Cr at 2.07–2.38 Å, 1 Li at 2.15 Å
O ×4 at 0.4734 0.0110 0.3918; neighbours 1 P at 1.56 Å, 2 Cr at 2.07–2.40 Å, 1 Li at 2.12 Å
O ×4 at 0.6655 0.2499 0.3600; neighbours 1 P at 1.55 Å, 2 Cr at 2.08–2.40 Å, 1 Li at 2.30 Å
O ×4 at 0.5597 0.2976 0.1099; neighbours 1 P at 1.55 Å, 2 Cr at 2.05–2.41 Å, 1 Li at 2.25 Å
O ×4 at 0.4018 0.5168 0.9209; neighbours 1 P at 1.53 Å, 2 Cr at 2.01–2.25 Å
O ×4 at 0.4236 0.7843 0.2709; neighbours 1 P at 1.52 Å, 1 Cr at 2.02 Å
O ×4 at 0.3004 0.4352 0.5900; neighbours 1 P at 1.55 Å, 2 Cr at 2.01–2.05 Å
O ×4 at 0.2481 0.2487 0.4194; neighbours 1 P at 1.54 Å, 2 Cr at 2.01–2.12 Å
Volume 213.5 Å³ per formula unit, formation energy -46.26 eV per formula unit

---

### Li7Cr4P9O32
Space group Ccc2 (No. 37), 208 atoms in the conventional cell
Cell: a = 19.010 Å, b = 19.075 Å, c = 6.265 Å
Li ×4 at 0.7500 0.7500 0.0881; neighbours 2 O at 2.03 Å
Li ×8 at 0.0735 0.3223 0.8234; neighbours 3 O at 1.96–2.06 Å
Li ×8 at 0.6775 0.5718 0.1734; neighbours 3 O at 1.97–2.04 Å
Li ×4 at 0.5000 0.5000 0.8586; neighbours 4 O at 2.07–2.11 Å
Li ×4 at 0.0000 0.5000 0.1375; neighbours 4 O at 2.08–2.11 Å
Cr ×8 at 0.7900 0.5906 0.6186; neighbours 6 O at 1.95–2.03 Å
Cr ×8 at 0.0905 0.2103 0.3777; neighbours 6 O at 1.95–2.03 Å
P ×4 at 0.7500 0.2500 0.0053; neighbours 4 O at 1.52–1.55 Å
P ×8 at 0.6289 0.4348 0.1111; neighbours 4 O at 1.49–1.61 Å
P ×8 at 0.9271 0.1779 0.3668; neighbours 4 O at 1.50–1.59 Å
P ×8 at 0.8227 0.4279 0.6294; neighbours 4 O at 1.50–1.60 Å
P ×8 at 0.9354 0.3710 0.8847; neighbours 4 O at 1.49–1.61 Å
O ×8 at 0.8134 0.2498 0.8497; neighbours 1 P at 1.55 Å, 1 Cr at 1.98 Å, 1 Li at 2.03 Å
O ×8 at 0.7914 0.6009 0.9278; neighbours 1 P at 1.50 Å, 1 Cr at 1.95 Å
O ×8 at 0.9894 0.4278 0.8916; neighbours 1 P at 1.49 Å, 2 Li at 2.08–2.11 Å
O ×8 at 0.7498 0.6850 0.6468; neighbours 1 P at 1.52 Å, 1 Cr at 1.96 Å
O ×8 at 0.1150 0.3688 0.5739; neighbours 1 P at 1.52 Å, 1 Li at 1.96 Å, 1 Cr at 1.99 Å
O ×8 at 0.1091 0.3809 0.1678; neighbours 2 P at 1.60–1.61 Å
O ×8 at 0.7279 0.9111 0.3104; neighbours 1 P at 1.52 Å, 1 Cr at 1.96 Å, 1 Li at 2.02 Å
O ×8 at 0.6542 0.9969 0.6214; neighbours 1 P at 1.50 Å, 1 Cr at 1.98 Å
O ×8 at 0.4681 0.2013 0.3535; neighbours 1 P at 1.53 Å, 1 Cr at 2.03 Å, 1 Li at 2.06 Å
O ×8 at 0.4107 0.2720 0.6853; neighbours 1 P at 1.52 Å, 1 Cr at 1.96 Å, 1 Li at 2.02 Å
O ×8 at 0.3978 0.2911 0.0686; neighbours 1 P at 1.50 Å, 1 Cr at 1.95 Å
O ×8 at 0.8692 0.8848 0.4216; neighbours 1 P at 1.52 Å, 1 Li at 1.97 Å, 1 Cr at 1.99 Å
O ×8 at 0.7987 0.9678 0.6418; neighbours 1 P at 1.53 Å, 1 Cr at 2.03 Å, 1 Li at 2.04 Å
O ×8 at 0.8809 0.8906 0.8283; neighbours 2 P at 1.59–1.61 Å
O ×8 at 0.4973 0.3447 0.3768; neighbours 1 P at 1.50 Å, 1 Cr at 1.97 Å
O ×8 at 0.9280 0.9888 0.6046; neighbours 1 P at 1.49 Å, 2 Li at 2.07–2.11 Å
Volume 567.9 Å³ per formula unit, formation energy -132.24 eV per formula unit

---

### LiCrPO4
Space group P2_12_12_1 (No. 19), 28 atoms in the conventional cell
Cell: a = 4.688 Å, b = 6.216 Å, c = 10.086 Å
Li ×4 at 0.5007 0.2668 0.2507; neighbours 6 O at 2.04–2.26 Å
Cr ×4 at 0.4537 0.9982 0.9683; neighbours 6 O at 2.03–2.44 Å
P ×4 at 0.9105 0.0172 0.1583; neighbours 4 O at 1.53–1.55 Å
O ×4 at 0.8011 0.0093 0.3023; neighbours 1 P at 1.54 Å, 1 Cr at 2.03 Å, 2 Li at 2.14–2.19 Å
O ×4 at 0.2359 0.0119 0.1493; neighbours 1 P at 1.53 Å, 1 Cr at 2.09 Å, 2 Li at 2.21–2.26 Å
O ×4 at 0.7294 0.1746 0.5853; neighbours 1 P at 1.55 Å, 1 Li at 2.12 Å, 2 Cr at 2.18–2.25 Å
O ×4 at 0.7791 0.2218 0.0974; neighbours 1 P at 1.54 Å, 2 Cr at 2.03–2.44 Å, 1 Li at 2.04 Å
Volume 73.5 Å³ per formula unit, formation energy -17.23 eV per formula unit

---

### LiCrPO4
Space group P1 (No. 1), 112 atoms in the conventional cell
Cell: a = 9.293 Å, b = 9.375 Å, c = 19.225 Å, α = 77.04 °, β = 78.04 °, γ = 61.20 °
Li: neighbours 3 to 5 O at 1.81–2.30 Å
Cr: neighbours 3 to 6 O at 1.59–2.32 Å, 0 to 1 P at 2.26 Å
P: neighbours 2 to 4 O at 1.49–1.78 Å, 0 to 1 Cr at 2.26 Å
O: neighbours 0 to 1 P at 1.49–1.78 Å, 0 to 2 Cr at 1.59–2.32 Å, 0 to 1 O at 1.46–1.48 Å, 0 to 2 Li at 1.81–2.30 Å
Volume 88.8 Å³ per formula unit, formation energy -13.60 eV per formula unit

---

### Li2Cr3P9O28
Space group P-1 (No. 2), 42 atoms in the conventional cell
Cell: a = 6.968 Å, b = 8.862 Å, c = 9.056 Å, α = 111.55 °, β = 109.79 °, γ = 98.57 °
Li ×2 at 0.7022 0.9144 0.2393; neighbours 3 O at 2.01–2.08 Å
Cr ×1 at 0.5000 0.5000 0.0000; neighbours 6 O at 1.93–1.98 Å
Cr ×2 at 0.2364 0.9812 0.2412; neighbours 6 O at 1.89–2.07 Å
P ×2 at 0.3129 0.7599 0.4630; neighbours 4 O at 1.49–1.59 Å
P ×2 at 0.7873 0.7589 0.9386; neighbours 4 O at 1.49–1.59 Å
P ×2 at 0.6790 0.6965 0.4209; neighbours 4 O at 1.50–1.59 Å
P ×2 at 0.1370 0.6625 0.8917; neighbours 4 O at 1.49–1.58 Å
P ×1 at 0.0000 0.5000 0.5000; neighbours 6 O at 1.68 Å
O ×2 at 0.4317 0.9173 0.6392; neighbours 1 P at 1.52 Å, 1 Li at 2.05 Å, 1 Cr at 2.07 Å
O ×2 at 0.9211 0.8895 0.1303; neighbours 1 P at 1.53 Å, 1 Cr at 1.97 Å, 1 Li at 2.08 Å
O ×2 at 0.2635 0.8451 0.0255; neighbours 1 P at 1.51 Å, 1 Cr at 1.97 Å
O ×2 at 0.8050 0.8793 0.5519; neighbours 1 P at 1.50 Å, 1 Cr at 1.97 Å
O ×2 at 0.7649 0.8305 0.8106; neighbours 1 P at 1.49 Å, 1 Cr at 1.89 Å
O ×2 at 0.2462 0.7969 0.3089; neighbours 1 P at 1.49 Å, 1 Cr at 1.95 Å
O ×2 at 0.6188 0.6877 0.2406; neighbours 1 P at 1.51 Å, 1 Cr at 1.98 Å, 1 Li at 2.01 Å
O ×2 at 0.1014 0.6531 0.7081; neighbours 2 P at 1.56–1.68 Å
O ×2 at 0.5756 0.6642 0.9188; neighbours 1 P at 1.50 Å, 1 Cr at 1.94 Å
O ×2 at 0.1139 0.6439 0.4498; neighbours 2 P at 1.54–1.68 Å
O ×2 at 0.4653 0.6443 0.4431; neighbours 2 P at 1.59 Å
O ×2 at 0.9063 0.6210 0.8881; neighbours 2 P at 1.58 Å
O ×2 at 0.2189 0.5269 0.9242; neighbours 1 P at 1.49 Å, 1 Cr at 1.93 Å
O ×2 at 0.7751 0.5592 0.4503; neighbours 2 P at 1.54–1.69 Å
Volume 464.9 Å³ per formula unit, formation energy -103.34 eV per formula unit

---

### Li6Cr3P8O29
Space group P1 (No. 1), 92 atoms in the conventional cell
Cell: a = 9.564 Å, b = 9.567 Å, c = 13.742 Å, α = 89.16 °, β = 89.24 °, γ = 60.10 °
Li: neighbours 4 to 5 O at 1.83–2.35 Å
Cr: neighbours 6 O at 1.79–1.98 Å
P: neighbours 4 O at 1.46–1.60 Å
O: neighbours 1 to 2 P at 1.46–1.60 Å, 0 to 2 Li at 1.83–2.35 Å, 0 to 1 Cr at 1.79–1.98 Å
Volume 545.0 Å³ per formula unit, formation energy -111.38 eV per formula unit